Mixtures of solids and their lowest-energy products at 0 K (calculated)

PbF2 + Eu = Pb + EuF2   -533 ± 8 kJ/mol
CeBr3 + OsBr4: no products of lower energy found
CsI + Nb: no products of lower energy found
4 NbF5 + 5 Hf = 4 Nb + 5 HfF4   -2386 ± 60 kJ/mol
HfBr4 + EuBr3: no products of lower energy found
MnCl2 + Ir: no products of lower energy found
Li2Se + W: no products of lower energy found
CoBr2 + SnBr4: no products of lower energy found
ZnF2 + Co: no products of lower energy found
Ag2O + IrO2: no products of lower energy found